## Crystal structures (computed, ±3 kJ/mol per atom)

Ba2Mn3Sb2O2
Space group I4/mmm (No. 139), 18 atoms in the conventional cell
Cell: a = 4.348 Å, c = 20.735 Å
Ba ×4 at 0.0000 0.0000 0.5819
Mn ×2 at 0.5000 0.5000 0.5000
Mn ×4 at 0.5000 0.0000 0.7500
Sb ×4 at 0.5000 0.5000 0.6680
O ×4 at 0.0000 0.5000 0.0000
Volume 196.0 Å³ per formula unit, formation energy -1325 kJ/mol
Same arrangement of atoms: Sr2Mn3Sb2O2, Sr2Mn3As2O2

Ba2Mn3Se6O18
Space group P2_1/c (No. 14), 58 atoms in the conventional cell
Cell: a = 5.445 Å, b = 9.037 Å, c = 17.531 Å, β = 94.62 °
Ba ×4 at 0.5204 0.3337 0.7962
Mn ×4 at 0.9833 0.5000 0.3360
Mn ×2 at 0.5000 0.0000 0.5000
Se ×4 at 0.4902 0.8596 0.9334
Se ×4 at 0.0006 0.7026 0.0456
Se ×4 at 0.9958 0.1476 0.6868
O ×4 at 0.2190 0.5679 0.7601
O ×4 at 0.7825 0.0431 0.0813
O ×4 at 0.5947 0.1827 0.5789
O ×4 at 0.1093 0.6811 0.6189
O ×4 at 0.9482 0.3250 0.7189
O ×4 at 0.6376 0.6077 0.3541
O ×4 at 0.2016 0.5647 0.0683
O ×4 at 0.7369 0.6393 0.0772
O ×4 at 0.7619 0.5975 0.7524
Volume 429.9 Å³ per formula unit, formation energy -4669 kJ/mol

BaMn2Si2O7
Space group C2/c (No. 15), 96 atoms in the conventional cell
Cell: a = 7.245 Å, b = 12.879 Å, c = 13.996 Å, β = 90.15 °
Ba ×8 at 0.1964 0.4822 0.1212
Mn ×4 at 0.5000 0.2298 0.2500
Mn ×4 at 0.0000 0.2699 0.2500
Mn ×8 at 0.0345 0.2666 0.5099
Si ×8 at 0.2136 0.1231 0.1354
Si ×8 at 0.3273 0.3996 0.3802
O ×8 at 0.0883 0.2251 0.1137
O ×8 at 0.1714 0.3900 0.2991
O ×8 at 0.2454 0.1333 0.5144
O ×8 at 0.4907 0.3265 0.1350
O ×8 at 0.0847 0.0182 0.1203
O ×8 at 0.2715 0.1357 0.2473
O ×8 at 0.3872 0.1083 0.0645
Volume 163.3 Å³ per formula unit, formation energy -3399 kJ/mol

BaSr2Mn2Si4O14
Space group C2 (No. 5), 46 atoms in the conventional cell
Cell: a = 14.578 Å, b = 7.748 Å, c = 5.130 Å, β = 93.33 °
Ba ×2 at 0.5000 0.2764 0.0000
Sr ×4 at 0.2953 0.5972 0.0184
Mn ×2 at 0.0000 0.3029 0.0000
Mn ×2 at 0.5000 0.6087 0.5000
Si ×4 at 0.1741 0.8033 0.5146
Si ×4 at 0.3695 0.9261 0.5369
O ×4 at 0.2731 0.8617 0.6705
O ×4 at 0.4385 0.9794 0.7784
O ×4 at 0.3161 0.3073 0.7919
O ×4 at 0.4395 0.6260 0.8075
O ×4 at 0.0962 0.9194 0.6349
O ×4 at 0.4014 0.7867 0.3286
O ×4 at 0.3376 0.1035 0.3739
Volume 289.3 Å³ per formula unit, formation energy -6877 kJ/mol

Ba5Sm8Mn4O21
Space group I4/m (No. 87), 76 atoms in the conventional cell
Cell: a = 14.036 Å, c = 5.807 Å
Ba ×8 at 0.8624 0.5327 0.0000
Ba ×2 at 0.0000 0.0000 0.0000
Sm ×8 at 0.6429 0.4112 0.0000
Sm ×8 at 0.8321 0.2483 0.0000
Mn ×8 at 0.2489 0.5407 0.5000
O ×16 at 0.2404 0.6479 0.7479
O ×16 at 0.0471 0.8218 0.7513
O ×8 at 0.0347 0.6247 0.0000
O ×2 at 0.0000 0.0000 0.5000
Volume 572.0 Å³ per formula unit, formation energy -11762 kJ/mol
Same arrangement of atoms: Ba5Ni4Lu8O21, Ba5Ni4Er8O21, Ba5Zn4Tm8O21, Ba5Zn4Er8O21

BaSrSmMnO6
Space group F-43m (No. 216), 40 atoms in the conventional cell
Cell: a = 8.163 Å
Ba ×4 at 0.0000 0.0000 0.0000
Sr ×4 at 0.5000 0.0000 0.0000
Sm ×4 at 0.2500 0.7500 0.7500
Mn ×4 at 0.7500 0.7500 0.7500
O ×24 at 0.9820 0.2500 0.2500
Volume 136.0 Å³ per formula unit, formation energy -2673 kJ/mol
Same arrangement of atoms: NaEuZrTiO6, KLaZrTiO6, NaBaNdWO6, NaNiLaCeO6

Ba2MnSnO6
Space group Fm-3m (No. 225), 40 atoms in the conventional cell
Cell: a = 7.988 Å
Ba ×8 at 0.7500 0.7500 0.2500
Mn ×4 at 0.5000 0.5000 0.0000
Sn ×4 at 0.5000 0.0000 0.0000
O ×24 at 0.2420 0.0000 0.0000
Volume 127.4 Å³ per formula unit, formation energy -2421 kJ/mol
Same arrangement of atoms: K2TlInI6, CeEu2VO6, Cs2HgInF6, K2AgAlCl6

BaMnSnWO6
Space group R3m (No. 160), 30 atoms in the conventional cell
Cell: a = 5.842 Å, c = 14.033 Å
Ba ×3 at 0.0000 0.0000 0.7571
Mn ×3 at 0.0000 0.0000 0.0094
Sn ×3 at 0.0000 0.0000 0.2923
W ×3 at 0.0000 0.0000 0.5073
O ×9 at 0.1569 0.8431 0.5720
O ×9 at 0.8529 0.1471 0.4061
Volume 138.3 Å³ per formula unit, formation energy -2271 kJ/mol
Same arrangement of atoms: KGdSnWO6, KMnBiWO6, KNdSnWO6, KCeSnWO6

* * *

## Crystal structure (±0.03 eV/atom)

Ba2Sr2Mn3O10
Space group Cmce (No. 64), 68 atoms in the conventional cell
Cell: a = 5.545 Å, b = 12.807 Å, c = 12.539 Å
Ba ×8 at 0.5000 0.2398 0.3873; neighbours 11 O at 2.68–3.30 Å
Sr ×8 at 0.5000 0.0318 0.1419; neighbours 10 O at 2.56–2.85 Å
Mn ×4 at 0.5000 0.5000 0.0000; neighbours 6 O at 1.88–1.91 Å, 2 Mn at 2.50 Å
Mn ×8 at 0.5000 0.3732 0.1521; neighbours 6 O at 1.81–2.06 Å, 1 Mn at 2.50 Å
O ×16 at 0.2719 0.3971 0.0368; neighbours 2 Mn at 1.88–1.94 Å, 2 Sr at 2.64–2.85 Å, 2 Ba at 2.69–2.86 Å
O ×8 at 0.5000 0.2318 0.1491; neighbours 1 Mn at 1.81 Å, 1 Sr at 2.56 Å, 4 Ba at 2.81–3.30 Å
O ×8 at 0.2500 0.3861 0.2500; neighbours 2 Mn at 1.86 Å, 2 Sr at 2.69 Å, 2 Ba at 2.90 Å
O ×8 at 0.5000 0.4662 0.8520; neighbours 2 Mn at 1.91–2.06 Å, 3 Sr at 2.63–2.77 Å, 1 Ba at 2.68 Å
Volume 222.6 Å³ per formula unit, formation energy -2.640 eV/atom